# Crystal structures (calculated, from a machine-learned potential, ±5 kJ/mol per atom)

### Ca
Space group P6_3/mmc (No. 194), 2 atoms in the conventional cell
Cell: a = 3.922 Å, c = 6.453 Å
Ca ×2 at 0.6667 0.3333 0.7500; neighbours 12 Ca at 3.92–3.94 Å
Volume 43.0 Å³ per formula unit, formation energy 0 kJ/mol
Same arrangement of atoms: Tl, Co, Er, Sm

---

### Ca
Space group I4/mmm (No. 139), 2 atoms in the conventional cell
Cell: a = 4.465 Å, c = 4.290 Å
Ca ×2 at 0.5000 0.5000 0.5000; neighbours 10 Ca at 3.82–4.29 Å
Volume 42.8 Å³ per formula unit, formation energy 2 kJ/mol
Same arrangement of atoms: Mg

---

### CaCd3
Space group P6_3/mmc (No. 194), 8 atoms in the conventional cell
Cell: a = 6.634 Å, c = 4.991 Å
Ca ×2 at 0.6667 0.3333 0.2500; neighbours 12 Cd at 3.21–3.32 Å
Cd ×6 at 0.3162 0.1581 0.7500; neighbours 8 Cd at 3.09–3.49 Å, 4 Ca at 3.21–3.32 Å
Volume 95.1 Å³ per formula unit, formation energy −88 kJ/mol
Same arrangement of atoms: Nd3Dy, Ac3Np, SmGd3, Na3Fe

---

### CaCd2
Space group Imma (No. 74), 12 atoms in the conventional cell
Cell: a = 4.900 Å, b = 7.451 Å, c = 8.429 Å
Ca ×4 at 0.0000 0.7500 0.0388; neighbours 12 Cd at 3.32–3.51 Å, 4 Ca at 3.78–4.32 Å
Cd ×8 at 0.0000 0.9560 0.6647; neighbours 4 Cd at 2.84–3.07 Å, 6 Ca at 3.32–3.51 Å
Volume 76.9 Å³ per formula unit, formation energy −90 kJ/mol

---

### Ca3Cd2
Space group P4_2/mnm (No. 136), 20 atoms in the conventional cell
Cell: a = 8.789 Å, c = 7.994 Å
Ca ×4 at 0.6465 0.6465 0.0000; neighbours 6 Cd at 3.26–3.41 Å, 9 Ca at 3.64–4.15 Å
Ca ×4 at 0.7004 0.7004 0.5000; neighbours 6 Cd at 3.29–3.31 Å, 8 Ca at 3.75–4.15 Å
Ca ×4 at 0.5000 0.0000 0.2500; neighbours 4 Cd at 3.51 Å, 10 Ca at 3.75–4.00 Å
Cd ×8 at 0.8771 0.8771 0.8057; neighbours 2 Cd at 3.05–3.11 Å, 8 Ca at 3.26–3.51 Å
Volume 154.4 Å³ per formula unit, formation energy −119 kJ/mol
Same arrangement of atoms: Na3Hg2

---

### CaCd6
Space group Immm (No. 71), 168 atoms in the conventional cell
Cell: a = 15.455 Å, b = 15.493 Å, c = 15.739 Å
Ca ×8 at 0.5000 0.6993 0.8097; neighbours 17 Cd at 3.31–3.66 Å
Ca ×8 at 0.1893 0.5000 0.8044; neighbours 16 Cd at 3.26–3.64 Å
Ca ×8 at 0.7016 0.6841 0.5000; neighbours 16 Cd at 3.23–3.70 Å
Cd ×8 at 0.5000 0.9037 0.7397; neighbours 7 Cd at 2.74–3.09 Å, 3 Ca at 3.35 Å
Cd ×8 at 0.2236 0.5000 0.5908; neighbours 6 Cd at 2.86–3.14 Å, 3 Ca at 3.39 Å
Cd ×8 at 0.4061 0.2374 0.0000; neighbours 8 Cd at 2.90–3.04 Å, 3 Ca at 3.27–3.47 Å
Cd ×16 at 0.3769 0.7946 0.6558; neighbours 7 Cd at 2.87–3.12 Å, 3 Ca at 3.23–3.42 Å
Cd ×16 at 0.3401 0.3873 0.6991; neighbours 8 Cd at 2.91–3.49 Å, 3 Ca at 3.31–3.39 Å
Cd ×16 at 0.3030 0.3418 0.1166; neighbours 7 Cd at 2.92–3.07 Å, 3 Ca at 3.26–3.43 Å
Cd ×8 at 0.5000 0.6553 0.5948; neighbours 9 Cd at 2.81–3.19 Å, 3 Ca at 3.45–3.48 Å
Cd ×8 at 0.4048 0.5000 0.8433; neighbours 9 Cd at 2.82–3.22 Å, 3 Ca at 3.39–3.46 Å
Cd ×8 at 0.1595 0.4019 0.0000; neighbours 9 Cd at 2.83–3.20 Å, 3 Ca at 3.44–3.46 Å
Cd ×16 at 0.3383 0.8375 0.8346; neighbours 7 Cd at 2.91–3.09 Å, 3 Ca at 3.31–3.37 Å
Cd ×4 at 0.5000 0.8127 0.5000; neighbours 10 Cd at 2.83–3.21 Å, 2 Ca at 3.70 Å
Cd ×4 at 0.5000 0.5000 0.6875; neighbours 10 Cd at 2.81–3.30 Å, 2 Ca at 3.64 Å
Cd ×4 at 0.3157 0.5000 0.0000; neighbours 10 Cd at 2.82–3.20 Å, 2 Ca at 3.64 Å
Cd ×4 at 0.0000 0.5000 0.0868; neighbours 9 Cd at 2.73–3.21 Å, 2 Ca at 3.39 Å
Cd ×4 at 0.4044 0.5000 0.5000; neighbours 9 Cd at 2.95–3.30 Å, 2 Ca at 3.29 Å
Cd ×4 at 0.0000 0.9057 0.5000; neighbours 9 Cd at 2.92–3.22 Å, 2 Ca at 3.41 Å
Cd ×8 at 0.5000 0.9108 0.9139; neighbours 7 Cd at 2.71–3.04 Å, 1 Ca at 3.66 Å
Volume 157.0 Å³ per formula unit, formation energy −128 kJ/mol

---

### Ca2CdH24Cl6O12
Space group P2_1/c (No. 14), 90 atoms in the conventional cell
Cell: a = 8.833 Å, b = 10.068 Å, c = 12.650 Å, β = 116.17 °
Ca ×4 at 0.2510 0.5478 0.6409; neighbours 7 O at 2.36–2.66 Å, 1 Cl at 2.87 Å
Cd ×2 at 0.0000 0.5000 0.0000; neighbours 6 Cl at 2.60–2.67 Å
H ×4 at 0.1502 0.3437 0.7748; neighbours 1 O at 0.97 Å
H ×4 at 0.0540 0.3026 0.6435; neighbours 1 O at 0.97 Å
H ×4 at 0.5505 0.5167 0.8863; neighbours 1 O at 0.97 Å
H ×4 at 0.4017 0.4420 0.8922; neighbours 1 O at 0.97 Å
H ×4 at 0.5624 0.4326 0.6413; neighbours 1 O at 0.97 Å
H ×4 at 0.4282 0.3227 0.5825; neighbours 1 O at 0.97 Å
H ×4 at 0.1912 0.6884 0.8379; neighbours 1 O at 0.97 Å
H ×4 at 0.1813 0.7922 0.7454; neighbours 1 O at 0.97 Å
H ×4 at 0.6149 0.6558 0.7332; neighbours 1 O at 0.97 Å
H ×4 at 0.5000 0.7789 0.6859; neighbours 1 O at 0.97 Å
H ×4 at 0.1030 0.4607 0.3796; neighbours 1 O at 0.97 Å
H ×4 at 0.1139 0.3388 0.4535; neighbours 1 O at 0.97 Å
Cl ×4 at 0.8310 0.5085 0.7705; neighbours 1 Cd at 2.62 Å
Cl ×4 at 0.7602 0.6393 0.0238; neighbours 1 Cd at 2.67 Å
Cl ×4 at 0.1600 0.7165 0.9988; neighbours 1 Cd at 2.60 Å, 1 Ca at 2.87 Å
O ×4 at 0.1472 0.3561 0.6980; neighbours 2 H at 0.97 Å, 1 Ca at 2.38 Å
O ×4 at 0.4521 0.4631 0.8399; neighbours 2 H at 0.97 Å, 1 Ca at 2.50 Å
O ×4 at 0.4427 0.4170 0.5971; neighbours 2 H at 0.97 Å, 1 Ca at 2.39 Å
O ×4 at 0.1940 0.6977 0.7626; neighbours 2 H at 0.97 Å, 1 Ca at 2.36 Å
O ×4 at 0.4989 0.6849 0.7022; neighbours 2 H at 0.97 Å, 1 Ca at 2.41 Å
O ×4 at 0.0826 0.4321 0.4457; neighbours 2 H at 0.97 Å, 2 Ca at 2.54–2.66 Å
Volume 504.8 Å³ per formula unit, formation energy −5953 kJ/mol

---

### Ca2Cd3Cl10O18
Space group P-1 (No. 2), 33 atoms in the conventional cell
Cell: a = 7.449 Å, b = 9.192 Å, c = 11.183 Å, α = 105.69 °, β = 106.32 °, γ = 104.33 °
Ca ×2 at 0.8023 0.7983 0.4045; neighbours 6 O at 2.17–2.93 Å, 3 Cl at 3.32–3.51 Å
Cd ×1 at 0.0000 0.0000 0.0000; neighbours 6 Cl at 2.46–2.92 Å
Cd ×2 at 0.4444 0.8556 0.8229; neighbours 6 Cl at 2.52–3.02 Å
Cl ×2 at 0.4664 0.9665 0.6366; neighbours 1 O at 1.64 Å, 1 Cd at 2.58 Å, 1 Ca at 3.32 Å
Cl ×2 at 0.0723 0.9421 0.7512; neighbours 1 O at 1.65 Å, 2 Cd at 2.92–3.02 Å, 2 Ca at 3.41–3.51 Å
Cl ×2 at 0.7161 0.1334 0.9960; neighbours 3 Cd at 2.62–2.69 Å
Cl ×2 at 0.2802 0.2581 0.1260; neighbours 2 Cd at 2.46–2.52 Å
Cl ×2 at 0.8526 0.4048 0.3379; neighbours 1 O at 1.63 Å, 1 Cd at 2.58 Å
O ×2 at 0.4968 0.6611 0.5005; neighbours 1 O at 1.20 Å, 1 Ca at 2.93 Å
O ×2 at 0.7617 0.5475 0.3748; neighbours 1 Cl at 1.63 Å, 1 Ca at 2.17 Å
O ×2 at 0.6943 0.5001 0.0757; neighbours 1 O at 1.20 Å
O ×2 at 0.0127 0.0137 0.3830; neighbours 1 Cl at 1.65 Å, 2 Ca at 2.30–2.32 Å
O ×2 at 0.5399 0.8516 0.3034; neighbours 1 Cl at 1.64 Å, 1 Ca at 2.21 Å
O ×2 at 0.3338 0.3779 0.8749; neighbours 1 O at 1.20 Å, 1 Ca at 2.84 Å
O ×2 at 0.6613 0.4240 0.5875; neighbours 1 O at 1.20 Å
O ×2 at 0.1068 0.7193 0.2246; neighbours 1 O at 1.21 Å
O ×2 at 0.1285 0.6052 0.1545; neighbours 1 O at 1.21 Å
Volume 662.7 Å³ per formula unit, formation energy −2052 kJ/mol